AgCr2S4 polymorphs (calculated, from a machine-learned potential, ±5 kJ/mol)

A) P2/m, 126.3 Å³ per formula unit, energy above the lowest 25.0 kJ/mol
   Cr: 6 S at 2.37–2.40 Å
   Ag: 6 S at 2.58–2.72 Å
   S: 3 Cr at 2.37–2.40 Å, 1 to 2 Ag at 2.58–2.72 Å
B) C2/m, 124.5 Å³ per formula unit, energy above the lowest 14.7 kJ/mol
   Cr: 6 S at 2.35–2.42 Å
   Ag: 6 S at 2.63–2.68 Å
   S: 3 Cr at 2.35–2.42 Å, 1 to 2 Ag at 2.63–2.68 Å
C) Pmm2, 128.7 Å³ per formula unit, energy above the lowest 36.0 kJ/mol
   Cr: 6 S at 2.33–2.41 Å
   Ag: 6 S at 2.59–2.84 Å
   S: 3 Cr at 2.33–2.41 Å, 1 to 2 Ag at 2.59–2.84 Å
D) Fd-3m, 127.8 Å³ per formula unit, energy above the lowest 0.0 kJ/mol
   Cr: 6 S at 2.39 Å
   Ag: 4 S at 2.42 Å
   S: 3 Cr at 2.39 Å, 1 Ag at 2.42 Å
E) Pnma, 118.3 Å³ per formula unit, energy above the lowest 45.2 kJ/mol
   Cr: 6 S at 2.34–2.48 Å
   Ag: 7 S at 2.62–2.82 Å
   S: 2 to 4 Cr at 2.34–2.48 Å, 0 to 3 Ag at 2.62–2.82 Å
F) P-1, 140.1 Å³ per formula unit, energy above the lowest 165.4 kJ/mol
   Cr: 4 to 6 S at 2.15–2.45 Å
   Ag: 4 to 6 S at 2.46–2.69 Å
   S: 2 to 3 Cr at 2.15–2.45 Å, 0 to 2 Ag at 2.46–2.69 Å
G) Pnma, 117.8 Å³ per formula unit, energy above the lowest 40.5 kJ/mol
   Cr: 6 S at 2.33–2.43 Å
   Ag: 8 S at 2.76–3.14 Å
   S: 3 Cr at 2.33–2.43 Å, 2 Ag at 2.76–3.14 Å

AgCrTiS4 polymorphs (±1.1 kcal/mol)

A) P1, 127.4 Å³ per formula unit, relative energy 19.2 kcal/mol
   Ti: 6 S at 2.22–2.92 Å
   Cr: 6 S at 2.29–2.67 Å
   Ag: 5 to 6 S at 2.47–2.86 Å
   S: 0 to 3 Cr at 2.29–2.67 Å, 0 to 3 Ti at 2.22–2.92 Å, 0 to 2 Ag at 2.47–2.86 Å
B) Cm, 129.7 Å³ per formula unit, relative energy 0.0 kcal/mol
   Ti: 6 S at 2.35–2.50 Å
   Cr: 6 S at 2.39–2.43 Å
   Ag: 6 S at 2.66–2.73 Å
   S: 1 to 2 Ti at 2.35–2.50 Å, 1 to 2 Cr at 2.39–2.43 Å, 1 to 2 Ag at 2.66–2.73 Å
C) Cmcm, 136.6 Å³ per formula unit, relative energy 43.4 kcal/mol
   Ti: 6 S at 2.40–2.45 Å
   Cr: 4 S at 2.17–2.31 Å
   Ag: 4 S at 2.46–2.55 Å
   S: 1 Cr at 2.17–2.31 Å, 1 to 2 Ti at 2.40–2.45 Å, 1 Ag at 2.46–2.55 Å
D) P1, 134.4 Å³ per formula unit, relative energy 1.4 kcal/mol
   Ti: 6 S at 2.30–2.58 Å
   Cr: 6 S at 2.37–2.44 Å
   Ag: 4 to 6 S at 2.37–3.01 Å
   S: 1 to 2 Ti at 2.30–2.58 Å, 1 to 2 Cr at 2.37–2.44 Å, 1 to 2 Ag at 2.37–3.01 Å